Crystal structures (calculated, ±0.03 eV per atom)

CsHf2Br9
Space group P2/c (No. 13), 24 atoms in the conventional cell
Cell: a = 9.925 Å, b = 6.646 Å, c = 12.898 Å, β = 112.69 °
Cs ×2 at 0.5000 0.5911 0.7500; neighbours 12 Br at 3.71–3.98 Å
Hf ×4 at 0.1765 0.2537 0.8693; neighbours 6 Br at 2.48–2.75 Å
Br ×4 at 0.2044 0.0938 0.0503; neighbours 1 Hf at 2.48 Å, 1 Cs at 3.71 Å
Br ×4 at 0.3945 0.1005 0.8461; neighbours 1 Hf at 2.51 Å, 2 Cs at 3.78–3.89 Å
Br ×2 at 0.0000 0.9530 0.7500; neighbours 2 Hf at 2.71 Å
Br ×4 at 0.9119 0.4096 0.8442; neighbours 2 Hf at 2.72–2.75 Å, 1 Cs at 3.98 Å
Br ×4 at 0.2958 0.5846 0.9462; neighbours 1 Hf at 2.51 Å, 2 Cs at 3.80–3.83 Å
Volume 392.5 Å³ per formula unit, formation energy -20.45 eV per formula unit

---

CsHg2Br5
Space group P2_1/m (No. 11), 16 atoms in the conventional cell
Cell: a = 8.302 Å, b = 6.235 Å, c = 10.898 Å, β = 105.59 °
Cs ×2 at 0.9626 0.7500 0.2463; neighbours 11 Br at 3.65–4.51 Å
Hg ×2 at 0.5345 0.2500 0.3647; neighbours 5 Br at 2.43–3.20 Å
Hg ×2 at 0.6299 0.2500 0.9381; neighbours 5 Br at 2.48–3.13 Å
Br ×2 at 0.5203 0.7500 0.2980; neighbours 3 Hg at 2.54–3.20 Å, 2 Cs at 3.86–4.51 Å
Br ×2 at 0.0736 0.7500 0.9338; neighbours 1 Hg at 2.48 Å, 3 Cs at 3.65–3.76 Å
Br ×2 at 0.2442 0.2500 0.3706; neighbours 1 Hg at 2.43 Å, 2 Cs at 3.91 Å
Br ×2 at 0.8370 0.2500 0.4031; neighbours 1 Hg at 2.43 Å, 3 Cs at 3.73–3.83 Å
Br ×2 at 0.6024 0.7500 0.9361; neighbours 4 Hg at 2.65–3.17 Å, 1 Cs at 3.86 Å
Volume 271.7 Å³ per formula unit, formation energy -7.76 eV per formula unit

---

Cs2HgBr4
Space group Pnma (No. 62), 28 atoms in the conventional cell
Cell: a = 10.179 Å, b = 7.756 Å, c = 13.739 Å
Cs ×4 at 0.4791 0.2500 0.6680; neighbours 9 Br at 3.60–4.04 Å
Cs ×4 at 0.8861 0.7500 0.5805; neighbours 11 Br at 3.60–4.72 Å
Hg ×4 at 0.2174 0.2500 0.0775; neighbours 4 Br at 2.57–2.63 Å
Br ×4 at 0.4666 0.2500 0.4031; neighbours 1 Hg at 2.57 Å, 5 Cs at 3.60–4.68 Å
Br ×4 at 0.8196 0.2500 0.5979; neighbours 1 Hg at 2.63 Å, 5 Cs at 3.60–3.94 Å
Br ×8 at 0.8299 0.9827 0.3447; neighbours 1 Hg at 2.60 Å, 5 Cs at 3.60–4.72 Å
Volume 271.2 Å³ per formula unit, formation energy -10.22 eV per formula unit

---

Cs2HgInBr6
Space group Fm-3m (No. 225), 40 atoms in the conventional cell
Cell: a = 11.086 Å
Cs ×8 at 0.7500 0.2500 0.2500; neighbours 12 Br at 3.92 Å
In ×4 at 0.5000 0.5000 0.0000; neighbours 6 Br at 2.69 Å
Hg ×4 at 0.0000 0.0000 0.5000; neighbours 6 Br at 2.85 Å
Br ×24 at 0.7430 0.0000 0.5000; neighbours 1 In at 2.69 Å, 1 Hg at 2.85 Å, 4 Cs at 3.92 Å
Volume 340.6 Å³ per formula unit, formation energy -13.02 eV per formula unit

---

Cs2HgScBr6
Space group Fm-3m (No. 225), 40 atoms in the conventional cell
Cell: a = 11.160 Å
Cs ×8 at 0.2500 0.7500 0.7500; neighbours 12 Br at 3.95 Å
Sc ×4 at 0.5000 0.0000 0.0000; neighbours 6 Br at 2.63 Å
Hg ×4 at 0.0000 0.0000 0.0000; neighbours 6 Br at 2.95 Å
Br ×24 at 0.7358 0.5000 0.5000; neighbours 1 Sc at 2.63 Å, 1 Hg at 2.95 Å, 4 Cs at 3.95 Å
Volume 347.5 Å³ per formula unit, formation energy -16.40 eV per formula unit

---

Cs2TlHgBr6
Space group Fm-3m (No. 225), 40 atoms in the conventional cell
Cell: a = 11.155 Å
Cs ×8 at 0.7500 0.7500 0.7500; neighbours 12 Br at 3.94 Å
Tl ×4 at 0.5000 0.5000 0.0000; neighbours 6 Br at 2.83 Å
Hg ×4 at 0.5000 0.5000 0.5000; neighbours 6 Br at 2.75 Å
Br ×24 at 0.2535 0.5000 0.5000; neighbours 1 Hg at 2.75 Å, 1 Tl at 2.83 Å, 4 Cs at 3.94 Å
Volume 347.1 Å³ per formula unit, formation energy -11.95 eV per formula unit

---

Cs2HgYBr6
Space group Fm-3m (No. 225), 40 atoms in the conventional cell
Cell: a = 11.418 Å
Cs ×8 at 0.2500 0.7500 0.2500; neighbours 12 Br at 4.04 Å
Y ×4 at 0.5000 0.5000 0.0000; neighbours 6 Br at 2.76 Å
Hg ×4 at 0.5000 0.0000 0.0000; neighbours 6 Br at 2.95 Å
Br ×24 at 0.2415 0.0000 0.0000; neighbours 1 Y at 2.76 Å, 1 Hg at 2.95 Å, 4 Cs at 4.04 Å
Volume 372.1 Å³ per formula unit, formation energy -17.02 eV per formula unit

---

Cs2IBr
Space group Cm (No. 8), 8 atoms in the conventional cell
Cell: a = 9.971 Å, b = 9.232 Å, c = 5.037 Å, β = 119.85 °
Cs ×4 at 0.1689 0.2620 0.1704; neighbours 3 Br at 3.66–3.73 Å, 3 I at 3.72–3.74 Å
I ×2 at 0.8219 0.5000 0.8205; neighbours 6 Cs at 3.72–3.74 Å
Br ×2 at 0.3405 0.5000 0.8394; neighbours 6 Cs at 3.66–3.73 Å
Volume 201.1 Å³ per formula unit, formation energy -7.48 eV per formula unit

* * *

Crystal structures (±0.03 eV/atom)

### CsInBr3
Space group Pm-3m (No. 221), 5 atoms in the conventional cell
Cell: a = 5.598 Å
Cs ×1 at 0.5000 0.5000 0.5000
In ×1 at 0.0000 0.0000 0.0000
Br ×3 at 0.0000 0.5000 0.0000
Volume 175.4 Å³ per formula unit, formation energy -1.367 eV/atom

---

### Cs3InBr6
Space group Fm-3m (No. 225), 40 atoms in the conventional cell
Cell: a = 11.856 Å
Cs ×8 at 0.2500 0.7500 0.2500
Cs ×4 at 0.0000 0.0000 0.5000
In ×4 at 0.0000 0.5000 0.5000
Br ×24 at 0.2227 0.5000 0.5000
Volume 416.7 Å³ per formula unit, formation energy -1.622 eV/atom

---

### Cs2KInBr6
Space group Fm-3m (No. 225), 40 atoms in the conventional cell
Cell: a = 11.372 Å
Cs ×8 at 0.7500 0.2500 0.7500
K ×4 at 0.5000 0.0000 0.5000
In ×4 at 0.5000 0.5000 0.5000
Br ×24 at 0.7323 0.0000 0.0000
Volume 367.7 Å³ per formula unit, formation energy -1.656 eV/atom

---

### Cs2NaInBr6
Space group Fm-3m (No. 225), 40 atoms in the conventional cell
Cell: a = 10.983 Å
Cs ×8 at 0.2500 0.2500 0.7500
Na ×4 at 0.0000 0.0000 0.5000
In ×4 at 0.0000 0.5000 0.5000
Br ×24 at 0.2409 0.5000 0.5000
Volume 331.2 Å³ per formula unit, formation energy -1.644 eV/atom

---

### Cs2RbInBr6
Space group Fm-3m (No. 225), 40 atoms in the conventional cell
Cell: a = 11.567 Å
Cs ×8 at 0.2500 0.7500 0.7500
Rb ×4 at 0.0000 0.0000 0.5000
In ×4 at 0.5000 0.0000 0.5000
Br ×24 at 0.2718 0.0000 0.5000
Volume 386.9 Å³ per formula unit, formation energy -1.641 eV/atom

---

### Cs2InSbBr6
Space group Fm-3m (No. 225), 40 atoms in the conventional cell
Cell: a = 11.494 Å
Cs ×8 at 0.7500 0.2500 0.2500
In ×4 at 0.5000 0.0000 0.0000
Sb ×4 at 0.5000 0.5000 0.0000
Br ×24 at 0.7419 0.0000 0.5000
Volume 379.6 Å³ per formula unit, formation energy -1.257 eV/atom